Crystal structures of Ba2CaV2Si4O14 (computed, from a machine-learned potential, ±15 kJ/mol)

1) P1, 311.2 Å³ per formula unit, relative energy 0.0 kJ/mol; a = 5.792 Å, b = 7.194 Å, c = 7.959 Å, α = 89.9 °, β = 74.5 °, γ = 77.4 °
   Ba: 9 to 10 O at 2.52–3.41 Å
   Ca: 7 O at 2.34–2.98 Å
   V: 5 O at 1.83–2.14 Å, 1 V at 2.84 Å
   Si: 4 O at 1.57–1.66 Å
   O: 0 to 2 Si at 1.57–1.66 Å, 0 to 2 V at 1.83–2.14 Å, 0 to 2 Ba at 2.52–3.41 Å, 0 to 1 Ca at 2.34–2.98 Å
2) P1, 313.5 Å³ per formula unit, relative energy 194.6 kJ/mol; a = 5.608 Å, b = 7.648 Å, c = 8.155 Å, α = 106.6 °, β = 109.8 °, γ = 90.2 °
   Ba: 10 O at 2.45–3.57 Å
   Ca: 7 O at 2.19–3.04 Å
   V: 5 to 6 O at 1.65–2.44 Å
   Si: 4 O at 1.57–1.71 Å
   O: 0 to 2 Si at 1.57–1.71 Å, 0 to 2 V at 1.65–2.44 Å, 0 to 3 Ba at 2.45–3.57 Å, 0 to 1 Ca at 2.19–3.04 Å
3) C2, 302.5 Å³ per formula unit, relative energy 154.3 kJ/mol; a = 15.121 Å, b = 5.455 Å, c = 7.344 Å, β = 92.8 °
   Ba: 11 O at 2.70–3.18 Å
   Ca: 8 O at 2.14–2.92 Å
   V: 5 O at 1.76–2.23 Å
   Si: 4 O at 1.60–1.67 Å
   O: 0 to 2 Si at 1.60–1.67 Å, 0 to 1 V at 1.76–2.23 Å, 0 to 2 Ca at 2.14–2.92 Å, 0 to 2 Ba at 2.70–3.18 Å
4) P1, 333.9 Å³ per formula unit, relative energy 230.4 kJ/mol; a = 6.195 Å, b = 7.478 Å, c = 7.783 Å, α = 90.3 °, β = 108.0 °, γ = 102.4 °
   Ba: 9 O at 2.54–3.59 Å
   Ca: 6 O at 2.23–2.64 Å
   V: 4 to 5 O at 1.72–2.13 Å
   Si: 4 O at 1.56–1.71 Å
   O: 0 to 2 Si at 1.56–1.71 Å, 0 to 1 V at 1.72–2.13 Å, 0 to 2 Ba at 2.54–3.59 Å, 0 to 1 Ca at 2.23–2.64 Å

* * *

Crystal structures of Ba2CdIn (±3 kJ/mol)

1) Amm2, 145.7 Å³ per formula unit, energy above the lowest 2.3 kJ/mol; a = 4.095 Å, b = 8.639 Å, c = 8.236 Å
   Ba (0.500, 0.228, 0.376): 4 Cd at 3.56–3.71 Å, 4 In at 3.59–3.68 Å, 6 Ba at 3.95–4.69 Å
   Cd (0.000, 0.000, 0.087): 1 In at 3.51 Å, 8 Ba at 3.56–3.71 Å
   In (0.000, 0.000, 0.660): 1 Cd at 3.51 Å, 8 Ba at 3.59–3.68 Å
2) Fm-3m, 147.3 Å³ per formula unit, energy above the lowest 0.0 kJ/mol; a = 8.384 Å
   Ba (0.250, 0.250, 0.250): 4 In at 3.63 Å, 4 Cd at 3.63 Å, 6 Ba at 4.19 Å
   Cd (0.000, 0.000, 0.000): 8 Ba at 3.63 Å
   In (0.500, 0.500, 0.500): 8 Ba at 3.63 Å

* * *

Crystal structures of Ba2CeBiO6 (±6 kJ/mol)

a) P-1, 165.8 Å³ per formula unit, relative energy 0.0 kJ/mol
   Ba: 12 O at 2.60–3.63 Å
   Ce: 6 O at 2.11–2.34 Å
   Bi: 6 O at 2.09–2.33 Å
   O: 1 Bi at 2.09–2.33 Å, 1 Ce at 2.11–2.34 Å, 4 Ba at 2.60–3.63 Å

b) Fm-3m, 168.2 Å³ per formula unit, relative energy 61.8 kJ/mol
   Ba: 12 O at 3.10 Å
   Ce: 6 O at 2.19 Å
   Bi: 6 O at 2.19 Å
   O: 1 Bi at 2.19 Å, 1 Ce at 2.19 Å, 4 Ba at 3.10 Å

c) P-1, 165.9 Å³ per formula unit, relative energy 0.6 kJ/mol
   Ba: 11 O at 2.61–3.50 Å
   Ce: 6 O at 2.11–2.34 Å
   Bi: 6 O at 2.09–2.33 Å
   O: 1 Ce at 2.11–2.34 Å, 1 Bi at 2.09–2.33 Å, 3 to 4 Ba at 2.61–3.50 Å

* * *

Crystal structures of Ba2CeHfO6 (±7 meV/atom)

a) Fm-3m, 158.0 Å³ per formula unit, relative energy 5 meV/atom
   Ba: 12 O at 3.03 Å
   Ce: 6 O at 2.21 Å
   Hf: 6 O at 2.08 Å
   O: 1 Hf at 2.08 Å, 1 Ce at 2.21 Å, 4 Ba at 3.03 Å

b) Pn-3, 157.1 Å³ per formula unit, relative energy 0 meV/atom
   Ba: 12 O at 3.03 Å
   Ba: 12 O at 2.80–3.26 Å
   Ce: 6 O at 2.22 Å
   Hf: 6 O at 2.09 Å
   O: 1 Hf at 2.09 Å, 1 Ce at 2.22 Å, 4 Ba at 2.80–3.26 Å

* * *

Crystal structures of Ba2CeNbO6 (±6 kJ/mol)

a) Fm-3m, 159.1 Å³ per formula unit, relative energy 18.5 kJ/mol
   Ba: 12 O at 3.05 Å
   Ce: 6 O at 2.32 Å
   Nb: 6 O at 1.99 Å
   O: 1 Nb at 1.99 Å, 1 Ce at 2.32 Å, 4 Ba at 3.05 Å

b) C2/m, 157.1 Å³ per formula unit, relative energy 0.0 kJ/mol
   Ba: 12 O at 2.69–3.44 Å
   Ce: 6 O at 2.34 Å
   Nb: 6 O at 2.00 Å
   O: 1 Nb at 2.00 Å, 1 Ce at 2.35 Å, 4 Ba at 2.69–3.44 Å
   O: 1 Nb at 2.00 Å, 1 Ce at 2.34 Å, 4 Ba at 2.78–3.31 Å

c) Pn-3, 158.0 Å³ per formula unit, relative energy 9.9 kJ/mol
   Ba: 12 O at 3.04 Å
   Ba: 12 O at 2.76–3.31 Å
   Ce: 6 O at 2.33 Å
   Nb: 6 O at 1.99 Å
   O: 1 Nb at 1.99 Å, 1 Ce at 2.33 Å, 4 Ba at 2.76–3.31 Å

* * *

Crystal structures of Ba2CePrO6 (±7 meV/atom)

1) Pn-3, 168.4 Å³ per formula unit, energy above the lowest 0 meV/atom
   Ba: 12 O at 3.09 Å
   Ba: 12 O at 2.73–3.47 Å
   Ce: 6 O at 2.23 Å
   Pr: 6 O at 2.21 Å
   O: 1 Pr at 2.21 Å, 1 Ce at 2.23 Å, 4 Ba at 2.73–3.47 Å
2) Fm-3m, 170.8 Å³ per formula unit, energy above the lowest 27 meV/atom
   Ba: 12 O at 3.11 Å
   Ce: 6 O at 2.21 Å
   Pr: 6 O at 2.19 Å
   O: 1 Pr at 2.19 Å, 1 Ce at 2.21 Å, 4 Ba at 3.11 Å